Relaxed crystal structure (computed, from a machine-learned potential, ±3 kJ/mol per atom)

Cs2HgCrF6
Space group Fm-3m (No. 225), 40 atoms in the conventional cell
Cell: a = 8.927 Å
Cs ×8 at 0.7500 0.7500 0.2500
Cr ×4 at 0.5000 0.0000 0.0000
Hg ×4 at 0.5000 0.0000 0.5000
F ×24 at 0.7148 0.0000 0.0000
Volume 177.9 Å³ per formula unit, formation energy -2504 kJ/mol
Same arrangement of atoms: Cs2RbScI6, Ba2PbUO6, K2AgFeF6, Cs2KInF6